Reactions of Ce2S3 with sulfides of the alkali metals (computed, ±2 kcal/mol)

| element | reaction | reaction energy per formula unit formed (kcal/mol) | change in volume (%) |
| --- | --- | --- | --- |
| Na | Na2S + Ce2S3 = 2 NaCeS2 | -7 | 4.5 |
| K | K2S + Ce2S3 = 2 KCeS2 | -14 | 2.0 |
| Rb | Rb2S + Ce2S3 = 2 RbCeS2 | -14 | 1.0 |
| Cs | Cs2S + Ce2S3 = 2 CsCeS2 | -13 | 6.2 |

* * *

Reactions of EuI2 with iodides of the alkali metals (±1.3 kcal/mol)

{"element": "K", "reaction": "KI + 2 EuI2 -> KEu2I5", "energy per formula unit of product (kcal/mol)": "-2"}
{"element": "Rb", "reaction": "RbI + 2 EuI2 -> RbEu2I5", "energy per formula unit of product (kcal/mol)": "-4"}
{"element": "Cs", "reaction": "CsI + 2 EuI2 -> CsEu2I5", "energy per formula unit of product (kcal/mol)": "-5"}

* * *

Reactions of Gd2O3 with oxides of the alkali metals (±0.07 eV)

- Li: reaction Li2O + Gd2O3 → 2 LiGdO2, energy per formula unit of product 0.03 eV
- Na: reaction Na2O + Gd2O3 → 2 NaGdO2, energy per formula unit of product -0.45 eV
- K: reaction K2O + Gd2O3 → 2 KGdO2, energy per formula unit of product -0.63 eV
- Rb: reaction Rb2O + Gd2O3 → 2 RbGdO2, energy per formula unit of product -0.59 eV
- Cs: reaction Cs2O + Gd2O3 → 2 CsGdO2, energy per formula unit of product -0.37 eV